# Relaxed crystal structures (calculated, from a machine-learned potential, ±0.03 eV/atom)

In2Zr2SiS5O24
Space group P1 (No. 1), 102 atoms in the conventional cell
Cell: a = 8.691 Å, b = 8.703 Å, c = 22.854 Å, α = 89.84 °, β = 89.88 °, γ = 60.15 °
Zr: neighbours 6 O at 1.88–2.25 Å
In: neighbours 6 O at 1.97–2.20 Å
Si: neighbours 4 O at 1.58–1.66 Å
S: neighbours 4 O at 1.45–1.49 Å
O: neighbours 0 to 1 S at 1.45–1.49 Å, 0 to 1 In at 1.97–2.20 Å, 0 to 1 Zr at 1.88–2.25 Å, 0 to 1 Si at 1.58–1.66 Å
Volume 499.8 Å³ per formula unit, formation energy -2.129 eV/atom

YW2O4
Space group I4_122 (No. 98), 28 atoms in the conventional cell
Cell: a = 6.812 Å, c = 6.778 Å
Y ×4 at 0.5000 0.5000 0.0000; neighbours 8 O at 2.28–2.51 Å
W ×8 at 0.5385 0.2500 0.6250; neighbours 6 O at 2.10–2.18 Å, 2 W at 2.65 Å
O ×16 at 0.6752 0.9659 0.5732; neighbours 3 W at 2.10–2.18 Å, 2 Y at 2.28–2.51 Å
Volume 78.6 Å³ per formula unit, formation energy -2.099 eV/atom

Ba2CaV2P4O18
Space group Pc (No. 7), 54 atoms in the conventional cell
Cell: a = 7.213 Å, b = 7.000 Å, c = 14.321 Å, β = 102.37 °
Ba ×2 at 0.6283 0.4840 0.5741; neighbours 11 O at 2.57–3.46 Å
Ba ×2 at 0.3910 0.0303 0.4293; neighbours 11 O at 2.65–3.62 Å
Ca ×2 at 0.1824 0.7773 0.1546; neighbours 8 O at 2.35–2.62 Å
V ×2 at 0.8405 0.7715 0.3344; neighbours 6 O at 1.60–2.27 Å
V ×2 at 0.1640 0.7249 0.6676; neighbours 6 O at 1.57–2.38 Å
P ×2 at 0.8753 0.9696 0.5001; neighbours 4 O at 1.49–1.59 Å
P ×2 at 0.1308 0.4694 0.9963; neighbours 4 O at 1.51–1.62 Å
P ×2 at 0.4527 0.4552 0.8067; neighbours 4 O at 1.49–1.58 Å
P ×2 at 0.5450 0.9687 0.6973; neighbours 4 O at 1.48–1.61 Å
O ×2 at 0.3460 0.9064 0.7213; neighbours 1 P at 1.61 Å, 1 V at 1.87 Å, 1 Ca at 2.59 Å, 1 Ba at 2.96 Å
O ×2 at 0.7886 0.1600 0.5101; neighbours 1 P at 1.49 Å, 2 Ba at 2.79–2.99 Å
O ×2 at 0.6547 0.5938 0.2888; neighbours 1 P at 1.57 Å, 1 V at 1.84 Å, 1 Ba at 3.09 Å
O ×2 at 0.9860 0.9572 0.4156; neighbours 1 P at 1.59 Å, 1 V at 1.90 Å, 1 Ba at 2.93 Å
O ×2 at 0.0296 0.0669 0.0930; neighbours 1 P at 1.56 Å, 1 V at 1.94 Å, 1 Ca at 2.38 Å
O ×2 at 0.3514 0.4680 0.2045; neighbours 1 P at 1.58 Å, 1 V at 1.90 Å, 1 Ca at 2.51 Å, 1 Ba at 3.03 Å
O ×2 at 0.2798 0.3135 0.0251; neighbours 1 P at 1.53 Å, 1 V at 2.38 Å, 2 Ba at 2.84–2.96 Å
O ×2 at 0.4691 0.6003 0.8841; neighbours 1 P at 1.49 Å, 2 Ba at 2.75–2.78 Å
O ×2 at 0.6548 0.9653 0.2973; neighbours 1 P at 1.55 Å, 1 V at 1.90 Å, 1 Ba at 2.99 Å
O ×2 at 0.9903 0.4298 0.9031; neighbours 1 P at 1.52 Å, 1 V at 1.91 Å
O ×2 at 0.9384 0.2204 0.7439; neighbours 1 V at 1.60 Å, 1 Ca at 2.39 Å, 1 Ba at 3.46 Å
O ×2 at 0.4869 0.8633 0.1296; neighbours 1 P at 1.52 Å, 1 Ca at 2.38 Å, 2 Ba at 2.82–2.90 Å
O ×2 at 0.2104 0.3308 0.5032; neighbours 1 P at 1.51 Å, 1 Ca at 2.35 Å, 2 Ba at 2.80–3.15 Å
O ×2 at 0.7335 0.1943 0.9718; neighbours 1 P at 1.53 Å, 1 V at 2.27 Å, 2 Ba at 2.88 Å
O ×2 at 0.6408 0.1907 0.1592; neighbours 1 P at 1.48 Å, 1 Ba at 2.57 Å
O ×2 at 0.0205 0.4588 0.0833; neighbours 1 P at 1.62 Å, 1 V at 1.91 Å, 1 Ca at 2.62 Å, 1 Ba at 2.83 Å
O ×2 at 0.0533 0.2884 0.2507; neighbours 1 V at 1.57 Å, 1 Ba at 3.62 Å
O ×2 at 0.3444 0.2746 0.8168; neighbours 1 P at 1.51 Å, 1 Ca at 2.39 Å, 1 Ba at 2.65 Å
Volume 353.1 Å³ per formula unit, formation energy -2.835 eV/atom

NbVO4
Space group C2 (No. 5), 12 atoms in the conventional cell
Cell: a = 5.510 Å, b = 5.499 Å, c = 5.456 Å, β = 119.25 °
Nb ×2 at 0.5000 0.5145 0.5000; neighbours 6 O at 1.93–2.02 Å
V ×2 at 0.5000 0.2397 0.0000; neighbours 6 O at 1.97–2.06 Å
O ×4 at 0.7135 0.2489 0.4318; neighbours 2 Nb at 1.93–2.02 Å, 1 V at 2.06 Å
O ×4 at 0.7951 0.9998 0.0844; neighbours 2 V at 1.97–2.01 Å, 1 Nb at 1.98 Å
Volume 72.1 Å³ per formula unit, formation energy -2.688 eV/atom